# Crystal structures (calculated, ±3 kJ/mol per atom)

### CaV4O6
Space group Cmcm (No. 63), 44 atoms in the conventional cell
Cell: a = 3.011 Å, b = 9.869 Å, c = 15.125 Å
Ca ×4; neighbours 8 O at 2.29–2.73 Å
V ×8; neighbours 6 O at 2.02–2.14 Å
V ×8; neighbours 6 O at 1.92–2.22 Å
O ×4; neighbours 6 V at 2.14–2.22 Å
O ×4; neighbours 2 V at 1.92 Å, 2 Ca at 2.29 Å
O ×8; neighbours 3 V at 2.02 Å, 2 Ca at 2.38 Å
O ×8; neighbours 5 V at 2.10–2.13 Å, 1 Ca at 2.73 Å
Volume 112.4 Å³ per formula unit, formation energy -2706 kJ/mol

### C12BrF9
Space group Pbca (No. 61), 176 atoms in the conventional cell
Cell: a = 7.847 Å, b = 12.072 Å, c = 23.260 Å
C ×8; neighbours 1 F at 1.33 Å, 2 C at 1.39 Å
C ×8; neighbours 1 F at 1.33 Å, 2 C at 1.38 Å
C ×8; neighbours 3 C at 1.39–1.48 Å
C ×8; neighbours 1 F at 1.33 Å, 2 C at 1.39 Å
C ×8; neighbours 2 C at 1.38 Å, 1 Br at 1.87 Å
C ×8; neighbours 1 F at 1.33 Å, 2 C at 1.38 Å
C ×8; neighbours 1 F at 1.33 Å, 2 C at 1.39 Å
C ×8; neighbours 1 F at 1.33 Å, 2 C at 1.38 Å
C ×8; neighbours 1 F at 1.33 Å, 2 C at 1.38 Å
C ×8; neighbours 3 C at 1.39–1.48 Å
C ×8; neighbours 1 F at 1.33 Å, 2 C at 1.39 Å
C ×8; neighbours 1 F at 1.32 Å, 2 C at 1.38 Å
Br ×8; neighbours 1 C at 1.87 Å
F ×8; neighbours 1 C at 1.32 Å
F ×8; neighbours 1 C at 1.33 Å
F ×8; neighbours 1 C at 1.33 Å
F ×8; neighbours 1 C at 1.33 Å
F ×8; neighbours 1 C at 1.33 Å
F ×8; neighbours 1 C at 1.33 Å
F ×8; neighbours 1 C at 1.33 Å
F ×8; neighbours 1 C at 1.33 Å
F ×8; neighbours 1 C at 1.33 Å
Volume 275.4 Å³ per formula unit, formation energy -1479 kJ/mol


# Crystal structures (±0.05 eV per atom)

ZnH4C2N4Cl2
Space group Pca2_1 (No. 29), 52 atoms in the conventional cell
Cell: a = 13.373 Å, b = 7.453 Å, c = 7.216 Å
Zn ×4; neighbours 2 N at 1.99–2.08 Å, 2 Cl at 2.22 Å
H ×4; neighbours 1 N at 1.01 Å
H ×4; neighbours 1 N at 1.01 Å
H ×4; neighbours 1 N at 1.01 Å
H ×4; neighbours 1 N at 1.01 Å
C ×4; neighbours 3 N at 1.32–1.36 Å
C ×4; neighbours 2 N at 1.16–1.31 Å
N ×4; neighbours 2 H at 1.01 Å, 1 C at 1.32 Å
N ×4; neighbours 2 H at 1.01 Å, 1 C at 1.32 Å
N ×4; neighbours 2 C at 1.31–1.36 Å, 1 Zn at 2.08 Å
N ×4; neighbours 1 C at 1.16 Å, 1 Zn at 1.99 Å
Cl ×4; neighbours 1 Zn at 2.23 Å
Cl ×4; neighbours 1 Zn at 2.22 Å
Volume 179.8 Å³ per formula unit, formation energy -5.14 eV per formula unit

Rb2MgPr2W4O16
Space group C2 (No. 5), 50 atoms in the conventional cell
Cell: a = 10.874 Å, b = 10.935 Å, c = 7.472 Å, β = 129.50 °
Rb ×2; neighbours 10 O at 2.64–3.46 Å
Rb ×2; neighbours 12 O at 2.91–3.69 Å
Pr ×2; neighbours 8 O at 2.35–2.80 Å
Pr ×2; neighbours 8 O at 2.38–2.79 Å
Mg ×2; neighbours 4 O at 1.89–1.99 Å
W ×4; neighbours 6 O at 1.81–2.14 Å
W ×4; neighbours 6 O at 1.80–2.24 Å
O ×4; neighbours 1 Mg at 1.89 Å, 2 W at 2.03 Å, 1 Rb at 2.91 Å
O ×4; neighbours 2 W at 1.90–1.96 Å, 2 Rb at 2.78–3.04 Å
O ×4; neighbours 1 W at 1.81 Å, 2 Pr at 2.50–2.80 Å, 1 Rb at 3.06 Å
O ×4; neighbours 1 W at 1.83 Å, 2 Pr at 2.50–2.79 Å, 1 Rb at 3.12 Å
O ×4; neighbours 2 W at 1.95–2.14 Å, 1 Pr at 2.38 Å, 1 Rb at 3.09 Å
O ×4; neighbours 1 Mg at 1.99 Å, 2 W at 2.08–2.24 Å, 1 Pr at 2.38 Å, 1 Rb at 3.46 Å
O ×4; neighbours 1 W at 1.82 Å, 1 Pr at 2.35 Å, 2 Rb at 2.84–2.97 Å
O ×4; neighbours 1 W at 1.80 Å, 1 Pr at 2.39 Å, 2 Rb at 2.64–3.69 Å
Volume 342.8 Å³ per formula unit, formation energy -64.21 eV per formula unit

KHSO4
Space group Pbca (No. 61), 112 atoms in the conventional cell
Cell: a = 8.390 Å, b = 9.644 Å, c = 18.693 Å
K ×8; neighbours 9 O at 2.70–2.96 Å
K ×8; neighbours 9 O at 2.75–3.00 Å
H ×8; neighbours 1 O at 1.00 Å
H ×8; neighbours 1 O at 0.99 Å
S ×8; neighbours 4 O at 1.44–1.57 Å
S ×8; neighbours 4 O at 1.44–1.57 Å
O ×8; neighbours 1 S at 1.44 Å, 2 K at 2.78–2.82 Å
O ×8; neighbours 1 S at 1.44 Å, 2 K at 2.75–2.83 Å
O ×8; neighbours 1 S at 1.47 Å, 2 K at 2.70–2.93 Å
O ×8; neighbours 1 H at 1.00 Å, 1 S at 1.57 Å, 2 K at 2.79–2.93 Å
O ×8; neighbours 1 S at 1.44 Å, 3 K at 2.70–3.00 Å
O ×8; neighbours 1 S at 1.45 Å, 3 K at 2.76–2.96 Å
O ×8; neighbours 1 S at 1.46 Å, 2 K at 2.82 Å
O ×8; neighbours 1 H at 0.99 Å, 1 S at 1.57 Å, 2 K at 2.81–2.88 Å
Volume 94.5 Å³ per formula unit, formation energy -12.34 eV per formula unit